Relaxed crystal structure (computed, machine-learned potential, ±0.03 eV per atom)

### Ca2CoYO5
Space group Ima2 (No. 46), 36 atoms in the conventional cell
Cell: a = 17.249 Å, b = 5.164 Å, c = 5.063 Å
Ca ×8 at 0.5978 0.5099 0.4850
Y ×4 at 0.7500 0.0197 0.5009
Co ×4 at 0.0000 0.0000 0.4831
O ×4 at 0.7500 0.0378 0.9744
O ×8 at 0.6276 0.5297 0.9807
O ×8 at 0.9932 0.2506 0.2338
Volume 112.8 Å³ per formula unit, formation energy -25.07 eV per formula unit